# Relaxed crystal structure (calculated, machine-learned potential, ±5 kJ/mol per atom)

### Ba3Os2N4
Space group P2_1/c (No. 14), 36 atoms in the conventional cell
Cell: a = 6.050 Å, b = 10.672 Å, c = 11.376 Å, β = 117.34 °
Ba ×4 at 0.2252 0.7621 0.9432; neighbours 5 N at 2.64–3.03 Å
Ba ×4 at 0.0630 0.0985 0.8755; neighbours 5 N at 2.69–2.88 Å
Ba ×4 at 0.1865 0.4259 0.9189; neighbours 6 N at 2.58–3.09 Å
Os ×4 at 0.4523 0.5294 0.2390; neighbours 4 N at 1.96–2.09 Å, 1 Os at 2.59 Å
Os ×4 at 0.5812 0.7621 0.2869; neighbours 4 N at 1.98–2.03 Å, 1 Os at 2.59 Å
N ×4 at 0.2450 0.6808 0.1873; neighbours 2 Os at 1.96–2.01 Å, 4 Ba at 2.58–3.03 Å
N ×4 at 0.5819 0.4016 0.1600; neighbours 2 Os at 1.98–2.03 Å, 4 Ba at 2.66–2.82 Å
N ×4 at 0.8009 0.6130 0.3468; neighbours 2 Os at 1.98–2.09 Å, 4 Ba at 2.64–3.09 Å
N ×4 at 0.1650 0.4000 0.1630; neighbours 2 Os at 2.01–2.07 Å, 4 Ba at 2.65–2.85 Å
Volume 163.1 Å³ per formula unit, formation energy -267 kJ/mol